Relaxed crystal structures (calculated, from a machine-learned potential, ±0.05 eV/atom)

MgCuHo2Si4O12
Space group P1 (No. 1), 20 atoms in the conventional cell
Cell: a = 5.142 Å, b = 7.253 Å, c = 7.608 Å, α = 63.12 °, β = 88.31 °, γ = 81.51 °
Ho ×1 at 0.0046 0.7859 0.4246
Ho ×1 at 0.9660 0.2138 0.5872
Mg ×1 at 0.9136 0.2297 0.0329
Cu ×1 at 0.1736 0.9294 0.9933
Si ×1 at 0.5731 0.5852 0.2272
Si ×1 at 0.4012 0.4377 0.7740
Si ×1 at 0.4045 0.2019 0.2291
Si ×1 at 0.5623 0.8202 0.7654
O ×1 at 0.3324 0.7387 0.2476
O ×1 at 0.6899 0.3137 0.7915
O ×1 at 0.2788 0.3569 0.9987
O ×1 at 0.6426 0.6462 0.9965
O ×1 at 0.1708 0.4397 0.6385
O ×1 at 0.8299 0.5567 0.3550
O ×1 at 0.3433 0.0114 0.7432
O ×1 at 0.6645 0.0554 0.2242
O ×1 at 0.4986 0.3469 0.3216
O ×1 at 0.4211 0.6895 0.6750
O ×1 at 0.1407 0.1153 0.3340
O ×1 at 0.8217 0.8963 0.6488
Volume 250.1 Å³ per formula unit, formation energy -3.050 eV/atom

LiV4OF11
Space group C2 (No. 5), 68 atoms in the conventional cell
Cell: a = 9.550 Å, b = 5.046 Å, c = 17.005 Å, β = 103.57 °
Li ×4 at 0.6901 0.5627 0.7693
V ×4 at 0.4431 0.0607 0.3135
V ×4 at 0.1850 0.5838 0.0636
V ×4 at 0.6869 0.5576 0.5617
V ×4 at 0.4259 0.5426 0.8186
O ×4 at 0.1629 0.7524 0.1570
F ×4 at 0.4734 0.3819 0.7201
F ×4 at 0.7388 0.1975 0.7484
F ×4 at 0.3740 0.9419 0.6231
F ×4 at 0.7772 0.8682 0.5316
F ×4 at 0.2816 0.8840 0.0282
F ×4 at 0.4723 0.8554 0.2251
F ×4 at 0.6573 0.7381 0.6600
F ×2 at 0.5000 0.6728 0.5000
F ×4 at 0.3715 0.4478 0.1311
F ×4 at 0.0926 0.2628 0.0947
F ×4 at 0.4036 0.2476 0.4055
F ×2 at 0.5000 0.2032 0.0000
Volume 199.2 Å³ per formula unit, formation energy -3.077 eV/atom

NaCu
Space group P-6m2 (No. 187), 2 atoms in the conventional cell
Cell: a = 2.864 Å, c = 4.919 Å
Na ×1 at 0.0000 0.0000 0.0000
Cu ×1 at 0.3333 0.6667 0.5000
Volume 34.9 Å³ per formula unit, formation energy 0.418 eV/atom
Same arrangement of atoms: SrTb, PtAg, GdZr, SrY

Tl2MgTi2W2O10F2
Space group P1 (No. 1), 19 atoms in the conventional cell
Cell: a = 7.188 Å, b = 7.247 Å, c = 7.274 Å, α = 60.83 °, β = 61.41 °, γ = 60.33 °
Mg ×1 at 0.2360 0.2623 0.1857
Ti ×1 at 0.0265 0.9767 0.0344
Ti ×1 at 0.5101 0.9864 0.4986
Tl ×1 at 0.4551 0.4346 0.6919
Tl ×1 at 0.6065 0.5474 0.1631
W ×1 at 0.0042 0.4851 0.5242
W ×1 at 0.9822 0.9910 0.5385
O ×1 at 0.0700 0.6913 0.1883
O ×1 at 0.0763 0.0779 0.1864
O ×1 at 0.0559 0.6941 0.5676
O ×1 at 0.3099 0.9517 0.4304
O ×1 at 0.3199 0.3188 0.3962
O ×1 at 0.6952 0.6934 0.5526
O ×1 at 0.6803 0.0887 0.5493
O ×1 at 0.9307 0.3242 0.4279
O ×1 at 0.9443 0.9513 0.8116
O ×1 at 0.9612 0.3068 0.8027
F ×1 at 0.6942 0.0688 0.1785
F ×1 at 0.3293 0.9354 0.8130
Volume 273.1 Å³ per formula unit, formation energy -2.353 eV/atom

Cs2I4O11
Space group P2_1/c (No. 14), 68 atoms in the conventional cell
Cell: a = 12.660 Å, b = 7.395 Å, c = 16.069 Å, β = 121.77 °
Cs ×4 at 0.1251 0.7534 0.0601
Cs ×4 at 0.3690 0.7531 0.4279
I ×4 at 0.7683 0.7188 0.2705
I ×4 at 0.2723 0.2222 0.9953
I ×4 at 0.4920 0.9619 0.7377
I ×4 at 0.0093 0.0177 0.7328
O ×4 at 0.3979 0.9612 0.6068
O ×4 at 0.1074 0.8849 0.2500
O ×4 at 0.8436 0.8256 0.8987
O ×4 at 0.4092 0.2544 0.7486
O ×4 at 0.0616 0.2553 0.7196
O ×4 at 0.2365 0.0386 0.7335
O ×4 at 0.4011 0.0767 0.0770
O ×4 at 0.6137 0.1151 0.7576
O ×4 at 0.6693 0.7973 0.5800
O ×4 at 0.1645 0.0474 0.9196
O ×4 at 0.9218 0.5308 0.1042
Volume 319.7 Å³ per formula unit, formation energy -0.760 eV/atom

K3Ta2AsSe11
Space group Cc (No. 9), 68 atoms in the conventional cell
Cell: a = 14.836 Å, b = 12.848 Å, c = 9.901 Å, β = 100.57 °
K ×4 at 0.7669 0.4309 0.9169
K ×4 at 0.1465 0.5841 0.1653
K ×4 at 0.0215 0.9274 0.2565
Ta ×4 at 0.8809 0.7099 0.8296
Ta ×4 at 0.0669 0.7720 0.6454
As ×4 at 0.3051 0.3539 0.1012
Se ×4 at 0.1476 0.3518 0.9926
Se ×4 at 0.9338 0.7528 0.4329
Se ×4 at 0.9579 0.5950 0.6670
Se ×4 at 0.6407 0.5770 0.0879
Se ×4 at 0.8748 0.3123 0.5907
Se ×4 at 0.7269 0.3296 0.2450
Se ×4 at 0.8972 0.8450 0.6215
Se ×4 at 0.9663 0.5364 0.8928
Se ×4 at 0.3667 0.5905 0.4028
Se ×4 at 0.0617 0.2014 0.4059
Se ×4 at 0.1777 0.3114 0.3480
Volume 463.8 Å³ per formula unit, formation energy -0.832 eV/atom

Fe2V5O12
Space group P1 (No. 1), 76 atoms in the conventional cell
Cell: a = 6.540 Å, b = 7.228 Å, c = 19.704 Å, α = 88.71 °, β = 85.92 °, γ = 68.56 °
V: neighbours 4 to 7 O at 1.63–2.72 Å, 0 to 2 V at 2.45–2.83 Å, 0 to 1 Fe at 2.68 Å
Fe: neighbours 4 to 6 O at 1.92–2.59 Å, 0 to 1 V at 2.68 Å
O: neighbours 1 to 4 V at 1.63–2.72 Å, 0 to 3 Fe at 1.92–2.59 Å
Volume 216.2 Å³ per formula unit, formation energy -2.132 eV/atom

Na6Ca6Ti2SiS11O48
Space group P1 (No. 1), 222 atoms in the conventional cell
Cell: a = 8.834 Å, b = 15.157 Å, c = 22.587 Å, α = 90.09 °, β = 90.21 °, γ = 90.37 °
Na: neighbours 5 to 8 O at 2.20–3.03 Å
Ca: neighbours 6 to 8 O at 2.14–2.99 Å
Ti: neighbours 6 O at 1.73–2.15 Å
Si: neighbours 4 O at 1.56–1.72 Å
S: neighbours 4 O at 1.44–1.52 Å
O: neighbours 0 to 1 S at 1.44–1.52 Å, 0 to 2 Ca at 2.14–2.99 Å, 0 to 2 Na at 2.20–3.03 Å, 0 to 1 Si at 1.56–1.72 Å, 0 to 1 Ti at 1.73–2.15 Å
Volume 1008.1 Å³ per formula unit, formation energy -2.311 eV/atom

* * *

Relaxed crystal structures (±0.05 eV per atom)

### EuBr2
Space group P4_2/mnm (No. 136), 6 atoms in the conventional cell
Cell: a = 7.013 Å, c = 4.607 Å
Eu ×2 at 0.0000 0.0000 0.0000
Br ×4 at 0.3033 0.3033 0.0000
Volume 113.3 Å³ per formula unit, formation energy -7.07 eV per formula unit

---

### Mg6HfCo
Space group Pm (No. 6), 8 atoms in the conventional cell
Cell: a = 5.587 Å, b = 4.779 Å, c = 6.102 Å, β = 101.58 °
Hf ×1 at 0.6031 0.0000 0.4209
Mg ×1 at 0.6850 0.0000 0.9508
Mg ×1 at 0.1493 0.0000 0.7335
Mg ×1 at 0.8828 0.5000 0.2551
Mg ×1 at 0.3454 0.5000 0.0826
Mg ×1 at 0.3359 0.5000 0.5531
Mg ×1 at 0.8458 0.5000 0.7402
Co ×1 at 0.1525 0.0000 0.2639
Volume 159.6 Å³ per formula unit, formation energy 1.05 eV per formula unit

---

### Ba2BiSbO6
Space group P1 (No. 1), 10 atoms in the conventional cell
Cell: a = 5.337 Å, b = 6.354 Å, c = 7.795 Å, α = 68.99 °, β = 71.04 °, γ = 89.45 °
Ba ×1 at 0.3465 0.6184 0.2909
Ba ×1 at 0.6512 0.3585 0.7070
Bi ×1 at 0.9822 0.0311 0.0247
Sb ×1 at 0.0122 0.5233 0.9821
O ×1 at 0.1717 0.5166 0.6780
O ×1 at 0.1713 0.2829 0.6693
O ×1 at 0.3974 0.4090 0.0403
O ×1 at 0.8326 0.4729 0.3094
O ×1 at 0.8122 0.6857 0.3562
O ×1 at 0.6227 0.6016 0.9421
Volume 231.7 Å³ per formula unit, formation energy -12.31 eV per formula unit

---

### Ba2Br2O
Space group Ibam (No. 72), 20 atoms in the conventional cell
Cell: a = 7.280 Å, b = 12.900 Å, c = 6.549 Å
Ba ×8 at 0.8107 0.0982 0.5000
Br ×8 at 0.8520 0.3530 0.5000
O ×4 at 0.5000 0.5000 0.2500
Volume 153.8 Å³ per formula unit, formation energy -13.84 eV per formula unit

---

### LiNdGe
Space group P-62m (No. 189), 9 atoms in the conventional cell
Cell: a = 7.226 Å, c = 4.331 Å
Li ×3 at 0.2327 0.0000 0.0000
Nd ×3 at 0.0000 0.5798 0.5000
Ge ×2 at 0.3333 0.6667 0.0000
Ge ×1 at 0.0000 0.0000 0.5000
Volume 65.3 Å³ per formula unit, formation energy -2.27 eV per formula unit

---

### Na2Tl7Nb18P9O72
Space group P1 (No. 1), 108 atoms in the conventional cell
Cell: a = 8.448 Å, b = 8.455 Å, c = 23.013 Å, α = 90.04 °, β = 90.03 °, γ = 104.68 °
Na: neighbours 6 O at 2.43–2.48 Å
Nb: neighbours 6 O at 1.80–2.15 Å
Tl: neighbours 3 to 4 O at 2.62–3.09 Å
P: neighbours 4 O at 1.52–1.54 Å
O: neighbours 0 to 1 P at 1.52–1.54 Å, 1 to 2 Nb at 1.80–2.15 Å, 0 to 1 Na at 2.43–2.48 Å, 0 to 1 Tl at 2.62–3.09 Å
Volume 1590.2 Å³ per formula unit, formation energy -280.79 eV per formula unit

---

### CaDyMn4O12
Space group P1 (No. 1), 18 atoms in the conventional cell
Cell: a = 5.455 Å, b = 5.570 Å, c = 7.278 Å, α = 90.26 °, β = 90.10 °, γ = 107.87 °
Ca ×1 at 0.6152 0.5921 0.4990
Dy ×1 at 0.9454 0.9291 0.9977
Mn ×1 at 0.4905 0.0203 0.7407
Mn ×1 at 0.4900 0.0142 0.2562
Mn ×1 at 0.0584 0.4212 0.2395
Mn ×1 at 0.0773 0.4286 0.7315
O ×1 at 0.1939 0.7381 0.8113
O ×1 at 0.7504 0.3246 0.6876
O ×1 at 0.7500 0.3088 0.3236
O ×1 at 0.1837 0.7413 0.1938
O ×1 at 0.2327 0.2164 0.7893
O ×1 at 0.7059 0.8396 0.7463
O ×1 at 0.7004 0.8288 0.2487
O ×1 at 0.2320 0.2184 0.2161
O ×1 at 0.5620 0.0750 0.0048
O ×1 at 0.4027 0.9685 0.5015
O ×1 at 0.9378 0.3588 0.0081
O ×1 at 0.1756 0.4801 0.5045
Volume 210.5 Å³ per formula unit, formation energy -34.84 eV per formula unit

---

### Ba2Cu2La2Fe2O11
Space group P4mm (No. 99), 19 atoms in the conventional cell
Cell: a = 5.543 Å, c = 7.767 Å
Ba ×2 at 0.5000 0.0000 0.7491
La ×2 at 0.0000 0.5000 0.2419
Fe ×1 at 0.5000 0.5000 0.4767
Fe ×1 at 0.0000 0.0000 0.9962
Cu ×1 at 0.5000 0.5000 0.0009
Cu ×1 at 0.0000 0.0000 0.5037
O ×4 at 0.2679 0.2679 0.4957
O ×4 at 0.7468 0.7468 0.0137
O ×1 at 0.0000 0.0000 0.2557
O ×1 at 0.5000 0.5000 0.2515
O ×1 at 0.0000 0.0000 0.7506
Volume 238.6 Å³ per formula unit, formation energy -43.25 eV per formula unit